Relaxed crystal structures (calculated, ±1.2 kcal/mol per atom)

KCrCl3
Space group Pm-3m (No. 221), 5 atoms in the conventional cell
Cell: a = 4.925 Å
K ×1 at 0.5000 0.5000 0.5000; neighbours 12 Cl at 3.48 Å
Cr ×1 at 0.0000 0.0000 0.0000; neighbours 6 Cl at 2.46 Å
Cl ×3 at 0.0000 0.5000 0.0000; neighbours 2 Cr at 2.46 Å, 4 K at 3.48 Å
Volume 119.4 Å³ per formula unit, formation energy −198 kcal/mol
Same arrangement of atoms: AgSiO3, BaReO3, CaRhO3, RbHgO3

Mg6CdSiO8
Space group Amm2 (No. 38), 32 atoms in the conventional cell
Cell: a = 8.425 Å, b = 6.327 Å, c = 6.138 Å
Mg ×2 at 0.5000 0.0000 0.5427; neighbours 6 O at 2.08–2.54 Å
Mg ×2 at 0.0000 0.0000 0.5080; neighbours 6 O at 2.13–2.21 Å
Mg ×8 at 0.2558 0.2479 0.2558; neighbours 6 O at 2.12–2.23 Å
Cd ×2 at 0.0000 0.0000 0.0082; neighbours 6 O at 2.20 Å
Si ×2 at 0.5000 0.0000 0.0027; neighbours 4 O at 1.69–2.01 Å
O ×4 at 0.2616 0.0000 0.0098; neighbours 1 Si at 2.01 Å, 4 Mg at 2.18–2.23 Å, 1 Cd at 2.20 Å
O ×4 at 0.2525 0.0000 0.5063; neighbours 6 Mg at 2.10–2.21 Å
O ×4 at 0.5000 0.7007 0.6842; neighbours 1 Si at 1.69 Å, 4 Mg at 2.08–2.54 Å
O ×4 at 0.0000 0.2511 0.2577; neighbours 4 Mg at 2.16–2.21 Å, 2 Cd at 2.20 Å
Volume 163.6 Å³ per formula unit, formation energy −940 kcal/mol

Y3Co3Ga
Space group Cmcm (No. 63), 28 atoms in the conventional cell
Cell: a = 4.084 Å, b = 10.044 Å, c = 12.929 Å
Y ×4 at 0.5000 0.4961 0.7500; neighbours 7 Co at 2.85–3.03 Å, 2 Ga at 3.23 Å, 8 Y at 3.47–4.08 Å
Y ×8 at 0.0000 0.2929 0.1037; neighbours 6 Co at 2.86–2.94 Å, 3 Ga at 3.21–3.23 Å, 8 Y at 3.47–4.08 Å
Ga ×4 at 0.5000 0.5000 0.5000; neighbours 4 Co at 2.52 Å, 8 Y at 3.21–3.23 Å
Co ×4 at 0.0000 0.2978 0.7500; neighbours 2 Co at 2.34 Å, 7 Y at 2.85–3.03 Å
Co ×8 at 0.5000 0.0826 0.0950; neighbours 2 Co at 2.34–2.96 Å, 2 Ga at 2.52 Å, 6 Y at 2.86–2.97 Å
Volume 132.6 Å³ per formula unit, formation energy −59 kcal/mol

Mg16Al13
Space group I-43m (No. 217), 58 atoms in the conventional cell
Cell: a = 10.464 Å
Mg ×24 at 0.1430 0.4576 0.8570; neighbours 5 Al at 2.89–3.14 Å, 7 Mg at 3.05–3.14 Å
Mg ×8 at 0.8318 0.8318 0.8318; neighbours 7 Al at 3.05 Å, 3 Mg at 3.05 Å
Al ×2 at 0.5000 0.5000 0.5000; neighbours 4 Mg at 3.05 Å
Al ×24 at 0.9091 0.9091 0.2763; neighbours 3 Al at 2.69–2.74 Å, 7 Mg at 2.89–3.14 Å
Volume 572.9 Å³ per formula unit, formation energy −8 kcal/mol

---

Relaxed crystal structures (±1.5 kcal/mol per atom)

### LaCrO3
Space group Pm-3m (No. 221), 5 atoms in the conventional cell
Cell: a = 3.858 Å
La ×1 at 0.0000 0.0000 0.0000; neighbours 12 O at 2.73 Å
Cr ×1 at 0.5000 0.5000 0.5000; neighbours 6 O at 1.93 Å
O ×3 at 0.0000 0.5000 0.5000; neighbours 2 Cr at 1.93 Å, 4 La at 2.73 Å
Volume 57.4 Å³ per formula unit, formation energy -360 kcal/mol
Same arrangement of atoms: SrDyO3, YbGaO3, SrRuO3, KMgH3

---

### TlSmSe2
Space group R-3m (No. 166), 12 atoms in the conventional cell
Cell: a = 4.210 Å, c = 22.871 Å
Sm ×3 at 0.3333 0.6667 0.6667; neighbours 6 Se at 2.91 Å
Tl ×3 at 0.6667 0.3333 0.8333; neighbours 6 Se at 3.29 Å
Se ×6 at 0.0000 0.0000 0.7366; neighbours 3 Sm at 2.91 Å, 3 Tl at 3.29 Å
Volume 117.0 Å³ per formula unit, formation energy -140 kcal/mol
Same arrangement of atoms: TlGdS2, TlDyS2, PrYO2, TlTmSe2

---

### Th3Pt
Space group P2_1/m (No. 11), 8 atoms in the conventional cell
Cell: a = 6.390 Å, b = 5.280 Å, c = 6.967 Å, β = 105.02 °
Th ×2 at 0.3009 0.2500 0.0711; neighbours 3 Pt at 2.96–3.42 Å, 12 Th at 3.45–4.56 Å
Th ×2 at 0.8807 0.2500 0.2987; neighbours 4 Pt at 2.97–4.01 Å, 13 Th at 3.45–5.00 Å
Th ×2 at 0.4366 0.2500 0.6139; neighbours 4 Pt at 2.92–3.86 Å, 13 Th at 3.29–5.00 Å
Pt ×2 at 0.0898 0.7500 0.2694; neighbours 11 Th at 2.92–4.01 Å
Volume 113.5 Å³ per formula unit, formation energy -40 kcal/mol

---

### Na3TlBr6
Space group Fm-3m (No. 225), 40 atoms in the conventional cell
Cell: a = 10.939 Å
Na ×8 at 0.2500 0.7500 0.2500
Na ×4 at 0.5000 0.0000 0.0000; neighbours 6 Br at 2.79 Å
Tl ×4 at 0.5000 0.5000 0.0000; neighbours 6 Br at 2.68 Å
Br ×24 at 0.7451 0.0000 0.5000; neighbours 1 Tl at 2.68 Å, 1 Na at 2.79 Å
Volume 327.2 Å³ per formula unit, formation energy -260 kcal/mol
Same arrangement of atoms: Na3AuF6, Na3SbF6, Na3NdCl6, Na3AsCl6

---

### Os
Space group Fm-3m (No. 225), 4 atoms in the conventional cell
Cell: a = 3.825 Å
Os ×4 at 0.0000 0.0000 0.0000; neighbours 12 Os at 2.70 Å
Volume 14.0 Å³ per formula unit, formation energy 4 kcal/mol
Same arrangement of atoms: Ni, Ir, Tl, Ag

---

### Sc2HgTl
Space group Imm2 (No. 44), 8 atoms in the conventional cell
Cell: a = 3.376 Å, b = 8.940 Å, c = 6.123 Å
Sc ×4 at 0.5000 0.7231 0.6637; neighbours 3 Hg at 2.92–3.04 Å, 3 Tl at 3.00–3.10 Å, 7 Sc at 3.38–3.99 Å
Tl ×2 at 0.0000 0.0000 0.7966; neighbours 6 Sc at 3.00–3.10 Å, 2 Hg at 3.08 Å, 2 Tl at 3.38 Å
Hg ×2 at 0.5000 0.0000 0.3762; neighbours 6 Sc at 2.92–3.04 Å, 2 Tl at 3.08 Å
Volume 92.4 Å³ per formula unit, formation energy -29 kcal/mol

---

### Zn2MnTaO6
Space group P2_1/m (No. 11), 20 atoms in the conventional cell
Cell: a = 5.171 Å, b = 7.483 Å, c = 5.371 Å, β = 94.82 °
Ta ×2 at 0.5000 0.0000 0.0000; neighbours 6 O at 1.95–2.00 Å
Mn ×2 at 0.0000 0.0000 0.5000; neighbours 6 O at 1.89–2.19 Å
Zn ×2 at 0.4916 0.7500 0.4667; neighbours 3 O at 2.02 Å
Zn ×2 at 0.9997 0.7500 0.9451; neighbours 4 O at 2.01–2.06 Å
O ×4 at 0.6773 0.4384 0.3282; neighbours 1 Mn at 1.89 Å, 1 Ta at 1.97 Å, 1 Zn at 2.03 Å
O ×4 at 0.1954 0.5697 0.1663; neighbours 1 Ta at 1.95 Å, 1 Zn at 2.01 Å, 1 Mn at 2.19 Å
O ×2 at 0.3667 0.2500 0.9486; neighbours 2 Ta at 2.00 Å, 1 Zn at 2.02 Å
O ×2 at 0.8766 0.7500 0.5702; neighbours 2 Zn at 2.02–2.06 Å, 2 Mn at 2.02 Å
Volume 103.5 Å³ per formula unit, formation energy -518 kcal/mol

---

### AlGaS3O12
Space group P321 (No. 150), 102 atoms in the conventional cell
Cell: a = 8.132 Å, c = 21.077 Å
Al ×2 at 0.6667 0.3333 0.4436; neighbours 6 O at 1.87–1.89 Å
Al ×2 at 0.0000 0.0000 0.6058; neighbours 6 O at 1.85–1.87 Å
Al ×2 at 0.0000 0.0000 0.1067; neighbours 6 O at 1.85–1.87 Å
Ga ×2 at 0.6667 0.3333 0.9467; neighbours 6 O at 1.93–1.95 Å
Ga ×2 at 0.6667 0.3333 0.2333; neighbours 6 O at 1.93 Å
Ga ×2 at 0.6667 0.3333 0.7341; neighbours 6 O at 1.94 Å
S ×6 at 0.9569 0.3350 0.8365; neighbours 4 O at 1.46 Å
S ×6 at 0.9536 0.6211 0.3356; neighbours 4 O at 1.46 Å
S ×3 at 0.2903 0.0000 0.5000; neighbours 4 O at 1.45 Å
S ×3 at 0.2862 0.2862 0.0000; neighbours 4 O at 1.45 Å
O ×6 at 0.8798 0.3598 0.8963; neighbours 1 S at 1.47 Å, 1 Ga at 1.95 Å
O ×6 at 0.8714 0.5157 0.3945; neighbours 1 S at 1.47 Å, 1 Al at 1.89 Å
O ×6 at 0.4433 0.2521 0.2856; neighbours 1 S at 1.47 Å, 1 Ga at 1.94 Å
O ×6 at 0.4440 0.1908 0.7873; neighbours 1 S at 1.47 Å, 1 Ga at 1.94 Å
O ×6 at 0.1913 0.0032 0.5570; neighbours 1 S at 1.45 Å, 1 Al at 1.85 Å
O ×6 at 0.1780 0.1957 0.0569; neighbours 1 S at 1.45 Å, 1 Al at 1.85 Å
O ×6 at 0.6967 0.1695 0.0064; neighbours 1 S at 1.46 Å, 1 Ga at 1.93 Å
O ×6 at 0.6925 0.5229 0.4995; neighbours 1 S at 1.45 Å, 1 Al at 1.87 Å
O ×6 at 0.5869 0.4765 0.1812; neighbours 1 S at 1.46 Å, 1 Ga at 1.93 Å
O ×6 at 0.5891 0.1099 0.6813; neighbours 1 S at 1.46 Å, 1 Ga at 1.95 Å
O ×6 at 0.9765 0.7999 0.6562; neighbours 1 S at 1.46 Å, 1 Al at 1.87 Å
O ×6 at 0.9702 0.1746 0.1561; neighbours 1 S at 1.46 Å, 1 Al at 1.87 Å
Volume 201.2 Å³ per formula unit, formation energy -763 kcal/mol